# Crystal structures (calculated, ±3 kJ/mol per atom)

Na5ScTa3Si5PO24
Space group P1 (No. 1), 117 atoms in the conventional cell
Cell: a = 8.895 Å, b = 8.903 Å, c = 22.012 Å, α = 90.09 °, β = 90.29 °, γ = 119.94 °
Na: neighbours 6 to 8 O at 2.25–3.03 Å
Sc: neighbours 6 O at 1.98–2.23 Å
Ta: neighbours 6 O at 1.88–2.10 Å
Si: neighbours 4 O at 1.57–1.67 Å
P: neighbours 4 O at 1.51–1.57 Å
O: neighbours 0 to 1 Si at 1.57–1.67 Å, 0 to 1 Sc at 1.98–2.23 Å, 0 to 3 Na at 2.25–3.03 Å, 0 to 1 P at 1.51–1.57 Å, 0 to 1 Ta at 1.88–2.10 Å
Volume 503.5 Å³ per formula unit, formation energy -11253 kJ/mol

Na5Sc3TaSiP5O24
Space group P1 (No. 1), 117 atoms in the conventional cell
Cell: a = 8.880 Å, b = 8.884 Å, c = 21.925 Å, α = 89.80 °, β = 89.80 °, γ = 60.03 °
Na: neighbours 6 to 8 O at 2.29–3.00 Å
Sc: neighbours 6 O at 1.95–2.20 Å
Ta: neighbours 6 O at 1.87–2.03 Å
Si: neighbours 4 O at 1.58–1.68 Å
P: neighbours 4 O at 1.50–1.58 Å
O: neighbours 0 to 1 P at 1.50–1.58 Å, 0 to 1 Sc at 1.95–2.20 Å, 0 to 3 Na at 2.29–3.00 Å, 0 to 1 Si at 1.58–1.68 Å, 0 to 1 Ta at 1.87–2.03 Å
Volume 499.4 Å³ per formula unit, formation energy -11194 kJ/mol